## Crystal structures (computed, machine-learned potential, ±0.05 eV/atom)

### SrAu2
Space group Imma (No. 74), 12 atoms in the conventional cell
Cell: a = 4.726 Å, b = 7.413 Å, c = 8.163 Å
Sr ×4 at 0.0000 0.7500 0.4590; neighbours 12 Au at 3.26–3.43 Å, 6 Sr at 3.77–4.73 Å
Au ×8 at 0.5000 0.4529 0.3369; neighbours 4 Au at 2.75–3.01 Å, 6 Sr at 3.26–3.43 Å
Volume 71.5 Å³ per formula unit, formation energy -0.623 eV/atom

### Sr3Au
Space group Pm-3m (No. 221), 4 atoms in the conventional cell
Cell: a = 5.251 Å
Sr ×3 at 0.5000 0.0000 0.0000; neighbours 4 Au at 3.71 Å, 8 Sr at 3.71 Å
Au ×1 at 0.5000 0.5000 0.5000; neighbours 12 Sr at 3.71 Å
Volume 144.8 Å³ per formula unit, formation energy -0.033 eV/atom

### Sr2Au6Zn3
Space group R-3c (No. 167), 66 atoms in the conventional cell
Cell: a = 8.351 Å, c = 21.869 Å
Sr ×12 at 0.3333 0.6667 0.5753; neighbours 12 Au at 3.22–3.63 Å, 6 Zn at 3.52–3.83 Å, 4 Sr at 4.00–4.83 Å
Zn ×18 at 0.5262 0.6667 0.4167; neighbours 6 Au at 2.60–2.77 Å, 2 Zn at 2.79 Å, 4 Sr at 3.52–3.83 Å
Au ×36 at 0.6897 0.6513 0.5163; neighbours 3 Zn at 2.60–2.77 Å, 4 Au at 2.86–2.99 Å, 4 Sr at 3.22–3.63 Å
Volume 220.2 Å³ per formula unit, formation energy -0.504 eV/atom

### TaAu
Space group P4/mmm (No. 123), 2 atoms in the conventional cell
Cell: a = 2.873 Å, c = 4.113 Å
Ta ×1 at 0.5000 0.5000 0.5000; neighbours 10 Ta at 2.87–4.11 Å, 8 Au at 2.89 Å
Au ×1 at 0.0000 0.0000 0.0000; neighbours 4 Au at 2.87 Å, 8 Ta at 2.89 Å
Volume 34.0 Å³ per formula unit, formation energy -0.058 eV/atom